## Crystal structure (calculated, ±1.2 kcal/mol per atom)

### Tm3Tl
Space group P6_3/mmc (No. 194), 8 atoms in the conventional cell
Cell: a = 6.711 Å, c = 5.485 Å
Tm ×6; neighbours 12 Tm at 3.31–4.73 Å, 4 Tl at 3.34 Å
Tl ×2; neighbours 12 Tm at 3.34 Å
Volume 107.0 Å³ per formula unit, formation energy -25 kcal/mol